Mixtures of solids and their lowest-energy products at 0 K (computed)

3 TlI3 + 3 Cd ⟶ CdI2 + Tl3Cd2I7
Formation energies (kcal/mol): TlI3 -30.96; Cd 0.00; CdI2 -49.12; Tl3Cd2I7 -190.30.
ΔE = 1×(-49.12) + 1×(-190.30) − 3×(-30.96) − 3×(0.00) ≈ -147 ± 7 kcal/mol

NdF3 + 3 Na ⟶ Nd + 3 NaF
Formation energies (kcal/mol): NdF3 -406.1; Na 0.0; Nd 0.0; NaF -137.7.
ΔE = 1×(0.0) + 3×(-137.7) − 1×(-406.1) − 3×(0.0) ≈ -7 ± 3 kcal/mol

9 TcCl4 + 12 Tl ⟶ Tc + 8 TcCl3 + 12 TlCl
Formation energies (kcal/mol): TcCl4 -92.97; Tl 0.00; Tc 0.00; TcCl3 -74.32; TlCl -48.40.
ΔE = 1×(0.00) + 8×(-74.32) + 12×(-48.40) − 9×(-92.97) − 12×(0.00) ≈ -339 ± 18 kcal/mol

CoCl2 + 2 Sn ⟶ SnCl2 + CoSn
Formation energies (kcal/mol): CoCl2 -75; Sn 0; SnCl2 -80; CoSn -7.
ΔE = 1×(-80) + 1×(-7) − 1×(-75) − 2×(0) = -12 ± 2 kcal/mol

2 MnSe + GeSe2 ⟶ Mn2GeSe4
Formation energies (kcal/mol): MnSe -44; GeSe2 -22; Mn2GeSe4 -116.
ΔE = 1×(-116) − 2×(-44) − 1×(-22) = -6 ± 5 kcal/mol

MgTe + NiTe: no products of lower energy found

TcS2 + Sb2S3: no products of lower energy found

3 AgBr + Lu ⟶ 3 Ag + LuBr3
Formation energies (kcal/mol): AgBr -22.4; Lu 0.0; Ag 0.0; LuBr3 -183.6.
ΔE = 3×(0.0) + 1×(-183.6) − 3×(-22.4) − 1×(0.0) ≈ -116 ± 3 kcal/mol

---

2 BiF3 + 3 Be = 2 Bi + 3 BeF2   -305 ± 5 kcal/mol
DyF3 + SnF4: no products of lower energy found

---

MoCl4 + 2 Sr ⟶ Mo + 2 SrCl2
Formation energies (kJ/mol): MoCl4 -462.7; Sr 0.0; Mo 0.0; SrCl2 -837.4.
ΔE = 1×(0.0) + 2×(-837.4) − 1×(-462.7) − 2×(0.0) ≈ -1212 ± 13 kJ/mol

GdBr3 + Pb: no products of lower energy found

KF + HF ⟶ KHF2
Formation energies (kJ/mol): KF -568.08; HF -315.75; KHF2 -940.43.
ΔE = 1×(-940.43) − 1×(-568.08) − 1×(-315.75) ≈ -57 ± 12 kJ/mol

HfCl4 + YbCl3: no products of lower energy found

MgO + Os: no products of lower energy found

BeBr2 + Tl: no products of lower energy found

CrI3 + CaI2: no products of lower energy found

Pm2S3 + PtS2 ⟶ 2 PmS2 + PtS
Formation energies (kJ/mol): Pm2S3 -1139; PtS2 -107; PmS2 -605; PtS -79.
ΔE = 2×(-605) + 1×(-79) − 1×(-1139) − 1×(-107) = -43 ± 18 kJ/mol

IrF4 + TiF4: no products of lower energy found

EuTe + PdTe2: no products of lower energy found

---

ZnCl2 + Ga: no products of lower energy found
ScBr3 + Zn: no products of lower energy found
MoO3 + 2 Tb → Mo + Tb2O3   −264 ± 3 kcal/mol
2 SrF2 + ScF3 → Sr2ScF7   −5 ± 1.7 kcal/mol
Au2O3 + 2 Pm → 2 Au + Pm2O3   −431 ± 3 kcal/mol
NiBr2 + AuBr3: no products of lower energy found
TmI3 + LaI3: no products of lower energy found
YCl3 + MoCl6: no products of lower energy found
SrO + Eu2O3: no products of lower energy found
AsF3 + BeF2: no products of lower energy found

---

CsI + AsI3: no products of lower energy found
WSe2 + 4 Cs -> W + 2 Cs2Se   -135 ± 6 kcal/mol

---

2 SnTe + Hf ⟶ 2 Sn + HfTe2
Formation energies (eV): SnTe −0.59; Hf 0.00; Sn 0.00; HfTe2 −2.97.
ΔE = 2×(0.00) + 1×(−2.97) − 2×(−0.59) − 1×(0.00) = −1.79 ± 0.19 eV

PrBr3 + PBr3: no products of lower energy found